Crystal structure (calculated, ±0.05 eV per atom)

HfFe2
Space group P6_3/mmc (No. 194), 12 atoms in the conventional cell
Cell: a = 4.965 Å, c = 8.071 Å
Hf ×4 at 0.3333 0.6667 0.0620; neighbours 12 Fe at 2.89–2.91 Å, 4 Hf at 3.03 Å
Fe ×6 at 0.8320 0.6639 0.2500; neighbours 6 Fe at 2.46–2.50 Å, 6 Hf at 2.89–2.91 Å
Fe ×2 at 0.0000 0.0000 0.0000; neighbours 6 Fe at 2.48 Å, 6 Hf at 2.91 Å
Volume 43.1 Å³ per formula unit, formation energy -0.92 eV per formula unit
Same arrangement of atoms: LuRe2, LuOs2, HoTc2, MgCo2


Crystal structures

### KLaFeHfO6
Space group F-43m (No. 216), 40 atoms in the conventional cell
Cell: a = 7.832 Å
K ×4 at 0.7500 0.7500 0.2500
La ×4 at 0.2500 0.7500 0.2500
Hf ×4 at 0.5000 0.5000 0.5000
Fe ×4 at 0.5000 0.5000 0.0000
O ×24 at 0.2396 0.0000 0.0000
Volume 120.1 Å³ per formula unit, formation energy -27.46 eV per formula unit
Same arrangement of atoms: PrEuNbVO6, BaSrInSbO6, SrFeSnWO6, SrCaTbSbO6

---

### Mg6HfFe
Space group Amm2 (No. 38), 16 atoms in the conventional cell
Cell: a = 4.935 Å, b = 5.931 Å, c = 11.155 Å
Hf ×2 at 0.5000 0.5000 0.1772
Mg ×4 at 0.5000 0.2510 0.4253
Mg ×4 at 0.0000 0.7522 0.0835
Mg ×2 at 0.0000 0.0000 0.3106
Mg ×2 at 0.0000 0.5000 0.3304
Fe ×2 at 0.5000 0.0000 0.1645
Volume 163.3 Å³ per formula unit, formation energy 1.69 eV per formula unit

---

### Mg14HfFe
Space group P-6m2 (No. 187), 16 atoms in the conventional cell
Cell: a = 6.308 Å, c = 9.979 Å
Hf ×1 at 0.6667 0.3333 0.5000
Mg ×3 at 0.6633 0.8316 0.0000
Mg ×3 at 0.6757 0.8378 0.5000
Mg ×6 at 0.8267 0.1733 0.2437
Mg ×2 at 0.3333 0.6667 0.2584
Fe ×1 at 0.6667 0.3333 0.0000
Volume 343.9 Å³ per formula unit, formation energy 1.83 eV per formula unit
Same arrangement of atoms: Mg14MoSb, Mg14MnCu, Mg14CuZn, Mg14MnZn

---

### Mg14HfFe
Space group Amm2 (No. 38), 32 atoms in the conventional cell
Cell: a = 10.078 Å, b = 6.153 Å, c = 11.080 Å
Hf ×2 at 0.5000 0.0000 0.6762
Mg ×2 at 0.0000 0.5000 0.6678
Mg ×2 at 0.0000 0.0000 0.6661
Mg ×4 at 0.5000 0.7432 0.4251
Mg ×4 at 0.0000 0.7528 0.4175
Mg ×8 at 0.2596 0.7488 0.5838
Mg ×4 at 0.2689 0.0000 0.3226
Mg ×4 at 0.2487 0.5000 0.3296
Fe ×2 at 0.5000 0.5000 0.6652
Volume 343.5 Å³ per formula unit, formation energy 1.57 eV per formula unit